# Relaxed crystal structures (calculated, ±0.05 eV per atom)

LuH3O3
Space group P2_1/c (No. 14), 56 atoms in the conventional cell
Cell: a = 10.148 Å, b = 5.793 Å, c = 13.755 Å, β = 130.69 °
Lu ×4 at 0.3422 0.4127 0.3418; neighbours 6 O at 2.13–2.26 Å
Lu ×4 at 0.8387 0.4209 0.3404; neighbours 6 O at 2.17–2.26 Å
H ×4 at 0.7878 0.6337 0.4970; neighbours 1 O at 0.97 Å
H ×4 at 0.5422 0.8014 0.4271; neighbours 1 O at 0.97 Å
H ×4 at 0.2349 0.8246 0.3853; neighbours 1 O at 0.96 Å
H ×4 at 0.7915 0.9730 0.4041; neighbours 1 O at 0.97 Å
H ×4 at 0.9923 0.7089 0.2762; neighbours 1 O at 0.97 Å
H ×4 at 0.5197 0.0896 0.3081; neighbours 1 O at 0.97 Å
O ×4 at 0.1172 0.3744 0.5038; neighbours 1 H at 0.97 Å, 2 Lu at 2.20–2.22 Å
O ×4 at 0.5743 0.6495 0.4662; neighbours 1 H at 0.97 Å, 2 Lu at 2.22–2.26 Å
O ×4 at 0.1944 0.7237 0.3152; neighbours 1 H at 0.96 Å, 2 Lu at 2.22–2.25 Å
O ×4 at 0.7272 0.0834 0.3345; neighbours 1 H at 0.97 Å, 2 Lu at 2.23–2.26 Å
O ×4 at 0.8864 0.7051 0.2640; neighbours 1 H at 0.97 Å, 2 Lu at 2.13–2.17 Å
O ×4 at 0.4236 0.0886 0.3079; neighbours 1 H at 0.97 Å, 2 Lu at 2.22–2.26 Å
Volume 76.6 Å³ per formula unit, formation energy -14.84 eV per formula unit

Y2Cr3O9
Space group P4/mmm (No. 123), 14 atoms in the conventional cell
Cell: a = 3.743 Å, c = 11.106 Å
Y ×2 at 0.0000 0.0000 0.8181; neighbours 12 O at 2.36–2.75 Å
Cr ×1 at 0.5000 0.5000 0.0000; neighbours 6 O at 1.82–1.87 Å
Cr ×2 at 0.5000 0.5000 0.3450; neighbours 6 O at 1.72–2.01 Å
O ×2 at 0.5000 0.5000 0.8364; neighbours 2 Cr at 1.82–2.01 Å, 4 Y at 2.65 Å
O ×1 at 0.5000 0.5000 0.5000; neighbours 2 Cr at 1.72 Å
O ×2 at 0.5000 0.0000 0.0000; neighbours 2 Cr at 1.87 Å, 4 Y at 2.75 Å
O ×4 at 0.5000 0.0000 0.3110; neighbours 2 Cr at 1.91 Å, 2 Y at 2.36 Å
Volume 155.6 Å³ per formula unit, formation energy -36.70 eV per formula unit

Sr4Ta3PO14
Space group P1 (No. 1), 22 atoms in the conventional cell
Cell: a = 4.016 Å, b = 5.650 Å, c = 13.197 Å, α = 95.89 °, β = 98.24 °, γ = 90.43 °
Sr ×1 at 0.4408 0.1846 0.8692; neighbours 12 O at 2.54–3.28 Å
Sr ×1 at 0.5628 0.7353 0.1109; neighbours 12 O at 2.57–3.19 Å
Sr ×1 at 0.2725 0.8344 0.6009; neighbours 9 O at 2.43–3.39 Å
Sr ×1 at 0.7153 0.2851 0.4258; neighbours 8 O at 2.46–3.27 Å
Ta ×1 at 0.9587 0.6787 0.8871; neighbours 6 O at 1.82–2.14 Å
Ta ×1 at 0.0595 0.2257 0.1080; neighbours 6 O at 1.89–2.12 Å
Ta ×1 at 0.1688 0.7727 0.3293; neighbours 6 O at 1.84–2.18 Å
P ×1 at 0.7218 0.3314 0.6641; neighbours 4 O at 1.51–1.59 Å
O ×1 at 0.2070 0.5418 0.4193; neighbours 1 Ta at 1.85 Å, 3 Sr at 2.46–2.75 Å
O ×1 at 0.8044 0.1047 0.5991; neighbours 1 P at 1.53 Å, 3 Sr at 2.43–2.62 Å
O ×1 at 0.1017 0.5194 0.1915; neighbours 2 Ta at 1.89–2.18 Å, 2 Sr at 2.62–2.64 Å
O ×1 at 0.9239 0.9009 0.7960; neighbours 1 Ta at 1.82 Å, 4 Sr at 2.62–3.39 Å
O ×1 at 0.6570 0.7679 0.3083; neighbours 2 Ta at 2.02–2.03 Å, 3 Sr at 2.57–3.27 Å
O ×1 at 0.3682 0.2868 0.6844; neighbours 1 P at 1.51 Å, 2 Sr at 2.54–2.68 Å
O ×1 at 0.5563 0.2103 0.0939; neighbours 2 Ta at 2.00–2.03 Å, 3 Sr at 2.72–2.95 Å
O ×1 at 0.4652 0.6579 0.8995; neighbours 2 Ta at 2.02 Å, 3 Sr at 2.66–3.04 Å
O ×1 at 0.0053 0.3896 0.9801; neighbours 2 Ta at 1.99–2.14 Å, 4 Sr at 2.64–3.19 Å
O ×1 at 0.0166 0.9031 0.0094; neighbours 2 Ta at 1.93–2.12 Å, 4 Sr at 2.64–3.28 Å
O ×1 at 0.9058 0.3911 0.7791; neighbours 1 P at 1.59 Å, 1 Ta at 2.04 Å, 2 Sr at 2.64–2.67 Å
O ×1 at 0.1110 0.0076 0.2106; neighbours 2 Ta at 1.91–2.14 Å, 2 Sr at 2.77 Å
O ×1 at 0.7624 0.5450 0.6037; neighbours 1 P at 1.53 Å, 3 Sr at 2.57–2.62 Å
O ×1 at 0.2151 0.0261 0.4296; neighbours 1 Ta at 1.84 Å, 3 Sr at 2.49–2.59 Å
Volume 294.7 Å³ per formula unit, formation energy -71.70 eV per formula unit

Na3H16AsS4O8
Space group P2_1/c (No. 14), 128 atoms in the conventional cell
Cell: a = 8.572 Å, b = 12.894 Å, c = 13.557 Å, β = 103.45 °
Na ×2 at 0.0000 0.5000 0.0000; neighbours 4 O at 2.32–2.42 Å, 2 S at 3.05 Å
Na ×2 at 0.5000 0.0000 0.0000; neighbours 4 O at 2.34–2.39 Å, 2 S at 2.80 Å
Na ×4 at 0.3358 0.9506 0.4099; neighbours 5 O at 2.31–2.46 Å, 1 S at 3.04 Å
Na ×4 at 0.8295 0.4413 0.4160; neighbours 6 O at 2.37–2.45 Å
As ×4 at 0.7128 0.8295 0.2510; neighbours 4 S at 2.14–2.18 Å
H ×4 at 0.1862 0.3466 0.9062; neighbours 1 O at 0.97 Å
H ×4 at 0.2726 0.3635 0.0166; neighbours 1 O at 0.97 Å
H ×4 at 0.0716 0.6908 0.9190; neighbours 1 O at 0.98 Å
H ×4 at 0.1718 0.6910 0.0310; neighbours 1 O at 0.97 Å
H ×4 at 0.7714 0.0673 0.1331; neighbours 1 O at 0.98 Å
H ×4 at 0.7117 0.1676 0.0744; neighbours 1 O at 0.96 Å
H ×4 at 0.5042 0.0200 0.1976; neighbours 1 O at 0.97 Å
H ×4 at 0.4093 0.1160 0.1518; neighbours 1 O at 0.98 Å
H ×4 at 0.6098 0.0598 0.3726; neighbours 1 O at 0.97 Å
H ×4 at 0.4989 0.1460 0.4005; neighbours 1 O at 0.97 Å
H ×4 at 0.0395 0.9715 0.2621; neighbours 1 O at 0.97 Å
H ×4 at 0.1526 0.0567 0.2445; neighbours 1 O at 0.97 Å
H ×4 at 0.6885 0.2683 0.2999; neighbours 1 O at 0.97 Å
H ×4 at 0.8720 0.2594 0.3122; neighbours 1 O at 0.97 Å
H ×4 at 0.1753 0.3631 0.4711; neighbours 1 O at 0.97 Å
H ×4 at 0.0952 0.3459 0.5607; neighbours 1 O at 0.97 Å
S ×4 at 0.7873 0.9892 0.2863; neighbours 1 As at 2.18 Å, 1 Na at 3.05 Å
S ×4 at 0.6066 0.8104 0.0928; neighbours 1 As at 2.14 Å, 1 Na at 2.80 Å
S ×4 at 0.5454 0.7882 0.3415; neighbours 1 As at 2.16 Å, 1 Na at 3.04 Å
S ×4 at 0.9212 0.7286 0.2851; neighbours 1 As at 2.17 Å
O ×4 at 0.1987 0.3972 0.9602; neighbours 2 H at 0.97 Å, 2 Na at 2.32–2.46 Å
O ×4 at 0.1490 0.6508 0.9685; neighbours 2 H at 0.97 Å, 2 Na at 2.34–2.42 Å
O ×4 at 0.7401 0.0967 0.0650; neighbours 2 H at 0.96 Å, 2 Na at 2.37–2.39 Å
O ×4 at 0.4107 0.0405 0.1462; neighbours 2 H at 0.97 Å, 2 Na at 2.34–2.40 Å
O ×4 at 0.5319 0.0739 0.4127; neighbours 2 H at 0.97 Å, 2 Na at 2.31–2.43 Å
O ×4 at 0.1470 0.9818 0.2517; neighbours 2 H at 0.97 Å, 2 Na at 2.39–2.40 Å
O ×4 at 0.7898 0.2668 0.3504; neighbours 2 H at 0.97 Å, 1 Na at 2.41 Å
O ×4 at 0.0926 0.3906 0.5025; neighbours 2 H at 0.97 Å, 2 Na at 2.38–2.45 Å
Volume 364.4 Å³ per formula unit, formation energy -34.89 eV per formula unit

Rb3Lu
Space group I4/mmm (No. 139), 8 atoms in the conventional cell
Cell: a = 6.382 Å, c = 12.631 Å
Rb ×4 at 0.5000 0.0000 0.7500; neighbours 4 Lu at 4.49 Å, 8 Rb at 4.49–4.51 Å
Rb ×2 at 0.5000 0.5000 0.0000; neighbours 8 Rb at 4.49 Å, 4 Lu at 4.51 Å
Lu ×2 at 0.0000 0.0000 0.0000; neighbours 12 Rb at 4.49–4.51 Å
Volume 257.2 Å³ per formula unit, formation energy 2.42 eV per formula unit
Same arrangement of atoms: LiPb3, Mg3Ga, Tb3Sc, LiAl3

Li5Mn5Fe2O12
Space group C2 (No. 5), 48 atoms in the conventional cell
Cell: a = 5.135 Å, b = 8.857 Å, c = 9.878 Å, β = 99.99 °
Li ×4 at 0.2524 0.0717 0.7418; neighbours 6 O at 2.02–2.42 Å
Li ×4 at 0.2535 0.9170 0.2534; neighbours 6 O at 2.06–2.33 Å
Li ×2 at 0.5000 0.4117 0.5000; neighbours 6 O at 2.11–2.17 Å
Mn ×4 at 0.7413 0.2512 0.7445; neighbours 6 O at 2.09–2.22 Å
Mn ×2 at 0.5000 0.5833 0.0000; neighbours 6 O at 2.11–2.15 Å
Mn ×2 at 0.5000 0.0713 0.5000; neighbours 6 O at 1.93 Å
Mn ×2 at 0.5000 0.9252 0.0000; neighbours 6 O at 1.95–2.17 Å
Fe ×2 at 0.5000 0.7404 0.5000; neighbours 6 O at 2.02–2.04 Å
Fe ×2 at 0.5000 0.2581 0.0000; neighbours 6 O at 2.01–2.06 Å
O ×4 at 0.1528 0.0814 0.3863; neighbours 2 Mn at 1.94–2.11 Å, 1 Fe at 2.04 Å, 3 Li at 2.09–2.24 Å
O ×4 at 0.3961 0.0852 0.1152; neighbours 3 Mn at 1.95–2.22 Å, 1 Fe at 2.03 Å, 2 Li at 2.09–2.23 Å
O ×4 at 0.3758 0.7685 0.1135; neighbours 3 Mn at 1.96–2.21 Å, 1 Fe at 2.06 Å, 2 Li at 2.08–2.42 Å
O ×4 at 0.3688 0.2235 0.6113; neighbours 2 Mn at 1.93–2.14 Å, 3 Li at 2.02–2.33 Å, 1 Fe at 2.02 Å
O ×4 at 0.3908 0.9129 0.6131; neighbours 2 Mn at 1.94–2.16 Å, 1 Fe at 2.03 Å, 3 Li at 2.06–2.12 Å
O ×4 at 0.1110 0.9120 0.8722; neighbours 1 Fe at 2.01 Å, 2 Li at 2.06–2.12 Å, 3 Mn at 2.09–2.17 Å
Volume 221.2 Å³ per formula unit, formation energy -49.59 eV per formula unit